Crystal structures (computed, ±3 kJ/mol per atom)

### Li3Ti2V3O10
Space group P-1 (No. 2), 18 atoms in the conventional cell
Cell: a = 5.022 Å, b = 5.106 Å, c = 7.704 Å, α = 73.34 °, β = 73.14 °, γ = 77.82 °
Li ×1 at 0.0000 0.5000 0.5000; neighbours 6 O at 1.92–2.40 Å
Li ×2 at 0.5149 0.7804 0.3979; neighbours 6 O at 2.01–2.39 Å
Ti ×2 at 0.0243 0.8831 0.6882; neighbours 6 O at 1.82–2.09 Å, 1 Ti at 2.86 Å
V ×1 at 0.5000 0.0000 0.0000; neighbours 6 O at 1.98–2.07 Å
V ×2 at 0.9640 0.3117 0.8996; neighbours 6 O at 1.93–2.10 Å
O ×2 at 0.2253 0.9611 0.8569; neighbours 1 Ti at 2.02 Å, 3 V at 2.03–2.10 Å, 1 Li at 2.25 Å
O ×2 at 0.7805 0.8917 0.5263; neighbours 2 Ti at 1.86–1.97 Å, 3 Li at 2.09–2.12 Å
O ×2 at 0.7814 0.6774 0.9406; neighbours 3 V at 1.97–2.03 Å, 1 Ti at 2.09 Å
O ×2 at 0.2589 0.7925 0.2289; neighbours 2 V at 1.93–1.98 Å, 2 Li at 2.06–2.40 Å, 1 Ti at 2.06 Å
O ×2 at 0.2015 0.5409 0.6651; neighbours 1 Ti at 1.82 Å, 3 Li at 1.92–2.39 Å, 1 V at 2.05 Å
Volume 179.3 Å³ per formula unit, formation energy -4758 kJ/mol

---

### Li4Ti3V3O12
Space group P-1 (No. 2), 22 atoms in the conventional cell
Cell: a = 5.075 Å, b = 5.923 Å, c = 7.767 Å, α = 78.24 °, β = 77.07 °, γ = 72.90 °
Li ×2 at 0.5010 0.1654 0.3350; neighbours 6 O at 2.11–2.14 Å
Li ×2 at 0.9926 0.3345 0.1662; neighbours 6 O at 2.13–2.21 Å
Ti ×2 at 0.5116 0.3301 0.6666; neighbours 6 O at 1.96–2.01 Å, 2 V at 2.85–2.89 Å
Ti ×1 at 0.5000 0.0000 0.0000; neighbours 6 O at 1.95–1.99 Å
V ×1 at 0.0000 0.5000 0.5000; neighbours 6 O at 1.98–2.07 Å, 2 Ti at 2.89 Å
V ×2 at 0.9969 0.1699 0.8301; neighbours 6 O at 1.99–2.05 Å, 1 Ti at 2.85 Å
O ×2 at 0.7552 0.4854 0.7377; neighbours 1 Ti at 1.96 Å, 2 V at 1.98–2.00 Å, 2 Li at 2.14–2.21 Å
O ×2 at 0.2719 0.6424 0.5795; neighbours 2 Ti at 1.97 Å, 1 V at 2.07 Å, 2 Li at 2.12 Å
O ×2 at 0.7309 0.0127 0.7630; neighbours 2 Ti at 1.95–1.98 Å, 1 V at 2.05 Å, 2 Li at 2.13–2.16 Å
O ×2 at 0.2601 0.1869 0.5933; neighbours 1 Ti at 1.96 Å, 2 V at 2.02–2.04 Å, 2 Li at 2.11 Å
O ×2 at 0.7567 0.1396 0.0769; neighbours 1 Ti at 1.98 Å, 2 V at 1.99–2.03 Å, 2 Li at 2.14–2.18 Å
O ×2 at 0.2620 0.3129 0.9064; neighbours 2 Ti at 1.99–2.01 Å, 1 V at 2.03 Å, 2 Li at 2.15–2.17 Å
Volume 215.1 Å³ per formula unit, formation energy -5849 kJ/mol

---

### Li2TiV3O8
Space group P2_1 (No. 4), 28 atoms in the conventional cell
Cell: a = 5.753 Å, b = 9.427 Å, c = 5.794 Å, β = 119.32 °
Li ×2 at 0.1645 0.8938 0.3330; neighbours 4 O at 1.92–1.94 Å
Li ×2 at 0.4985 0.9934 0.0040; neighbours 4 O at 1.76–1.96 Å
Ti ×2 at 0.1676 0.4951 0.3419; neighbours 6 O at 1.87–2.08 Å
V ×2 at 0.8472 0.2149 0.1707; neighbours 6 O at 1.94–2.07 Å, 2 V at 2.72–2.83 Å
V ×2 at 0.3318 0.2122 0.6562; neighbours 6 O at 1.97–2.02 Å, 2 V at 2.78–2.83 Å
V ×2 at 0.3212 0.2202 0.1720; neighbours 6 O at 1.86–2.10 Å, 2 V at 2.72–2.78 Å
O ×2 at 0.8367 0.5980 0.1741; neighbours 1 Ti at 1.92 Å, 1 Li at 1.95 Å, 2 V at 2.00–2.10 Å
O ×2 at 0.0254 0.3471 0.0361; neighbours 2 V at 1.91–2.00 Å, 1 Li at 1.92 Å, 1 Ti at 2.08 Å
O ×2 at 0.1693 0.0997 0.3155; neighbours 3 V at 1.86–2.02 Å, 1 Li at 1.94 Å
O ×2 at 0.5002 0.3064 0.0096; neighbours 1 Li at 1.76 Å, 3 V at 1.89–1.99 Å
O ×2 at 0.3364 0.5975 0.1712; neighbours 1 Ti at 1.95 Å, 1 Li at 1.96 Å, 2 V at 1.99–2.05 Å
O ×2 at 0.0188 0.3407 0.4779; neighbours 1 Li at 1.92 Å, 2 V at 1.96–1.99 Å, 1 Ti at 2.03 Å
O ×2 at 0.4638 0.3416 0.4779; neighbours 2 V at 1.92–1.97 Å, 1 Li at 1.93 Å, 1 Ti at 2.07 Å
O ×2 at 0.6662 0.0935 0.3358; neighbours 1 Ti at 1.87 Å, 1 Li at 1.92 Å, 2 V at 2.07–2.10 Å
Volume 137.0 Å³ per formula unit, formation energy -3627 kJ/mol

---

### Li2TiV5O12
Space group P1 (No. 1), 40 atoms in the conventional cell
Cell: a = 5.624 Å, b = 6.575 Å, c = 12.731 Å, α = 102.13 °, β = 96.97 °, γ = 106.14 °
Li ×1 at 0.4068 0.2896 0.1653; neighbours 4 O at 1.92–1.94 Å
Li ×1 at 0.9018 0.3301 0.6484; neighbours 4 O at 1.92–2.01 Å
Li ×1 at 0.0729 0.6754 0.3569; neighbours 5 O at 2.01–2.34 Å
Li ×1 at 0.6004 0.6942 0.8392; neighbours 4 O at 1.89–1.97 Å
Ti ×1 at 0.7168 0.9228 0.4535; neighbours 6 O at 1.82–2.04 Å, 1 V at 2.86 Å
Ti ×1 at 0.2207 0.9269 0.9722; neighbours 6 O at 1.90–2.07 Å
V ×1 at 0.5606 0.2120 0.8365; neighbours 6 O at 1.71–2.65 Å
V ×1 at 0.8929 0.6377 0.0809; neighbours 6 O at 1.92–2.17 Å
V ×1 at 0.5627 0.3729 0.4169; neighbours 5 O at 1.71–2.07 Å, 1 V at 2.88 Å
V ×1 at 0.1049 0.3447 0.9170; neighbours 6 O at 1.91–2.16 Å
V ×1 at 0.0214 0.8865 0.6991; neighbours 5 O at 1.72–2.03 Å
V ×1 at 0.7855 0.0608 0.0357; neighbours 6 O at 1.95–2.10 Å
V ×1 at 0.3065 0.1092 0.5478; neighbours 6 O at 1.98–2.08 Å, 1 V at 2.88 Å
V ×1 at 0.9561 0.1301 0.3006; neighbours 5 O at 1.70–2.01 Å, 1 Ti at 2.86 Å
V ×1 at 0.3926 0.6952 0.6090; neighbours 5 O at 1.72–2.18 Å
V ×1 at 0.4370 0.7619 0.1626; neighbours 6 O at 1.72–2.68 Å
O ×1 at 0.0535 0.0066 0.4095; neighbours 2 V at 1.85–1.98 Å, 1 Ti at 2.00 Å, 1 Li at 2.18 Å
O ×1 at 0.4973 0.9530 0.8964; neighbours 1 Ti at 1.92 Å, 2 V at 1.97–2.10 Å, 1 Li at 1.97 Å
O ×1 at 0.3696 0.8128 0.4886; neighbours 2 V at 1.86–2.08 Å, 1 Ti at 2.02 Å, 1 Li at 2.06 Å
O ×1 at 0.8591 0.7895 0.9652; neighbours 1 Li at 1.89 Å, 2 V at 1.96–2.00 Å, 1 Ti at 1.96 Å
O ×1 at 0.9192 0.9704 0.1606; neighbours 4 V at 1.82–2.68 Å
O ×1 at 0.3837 0.0215 0.6856; neighbours 4 V at 1.99–2.18 Å
O ×1 at 0.7870 0.3307 0.9879; neighbours 4 V at 1.99–2.09 Å
O ×1 at 0.3476 0.4071 0.5274; neighbours 3 V at 1.89–1.98 Å
O ×1 at 0.1602 0.1950 0.0307; neighbours 1 Ti at 1.90 Å, 1 Li at 1.93 Å, 2 V at 1.96–2.06 Å
O ×1 at 0.6494 0.2028 0.5076; neighbours 2 V at 1.88–2.02 Å, 1 Ti at 1.98 Å, 1 Li at 2.01 Å
O ×1 at 0.4796 0.0216 0.1059; neighbours 1 Li at 1.94 Å, 2 V at 1.96–2.01 Å, 1 Ti at 1.96 Å
O ×1 at 0.9654 0.0430 0.5992; neighbours 2 V at 1.85–2.06 Å, 1 Li at 2.00 Å, 1 Ti at 2.04 Å
O ×1 at 0.8495 0.3489 0.3317; neighbours 2 V at 1.70–2.07 Å, 1 Li at 2.10 Å
O ×1 at 0.4070 0.4050 0.8480; neighbours 2 V at 1.71–1.99 Å, 1 Li at 1.94 Å
O ×1 at 0.1417 0.6693 0.2052; neighbours 2 V at 1.79–1.92 Å, 1 Li at 2.01 Å
O ×1 at 0.6679 0.7328 0.6973; neighbours 2 V at 1.72–1.96 Å, 1 Li at 1.94 Å
O ×1 at 0.3208 0.2890 0.3067; neighbours 2 V at 1.71–2.01 Å, 1 Li at 1.92 Å
O ×1 at 0.8544 0.3100 0.7934; neighbours 2 V at 1.80–1.91 Å, 1 Li at 1.92 Å
O ×1 at 0.5892 0.5670 0.1430; neighbours 2 V at 1.72–1.95 Å, 1 Li at 1.93 Å
O ×1 at 0.0960 0.6285 0.6592; neighbours 2 V at 1.83 Å, 1 Li at 1.93 Å
O ×1 at 0.7481 0.6565 0.4567; neighbours 1 V at 1.79 Å, 1 Ti at 1.82 Å, 1 Li at 2.34 Å
O ×1 at 0.2142 0.6483 0.0080; neighbours 3 V at 1.97–2.12 Å, 1 Ti at 1.97 Å
O ×1 at 0.6205 0.9266 0.3083; neighbours 1 Ti at 1.87 Å, 2 V at 1.94–2.01 Å
O ×1 at 0.0797 0.0142 0.8364; neighbours 3 V at 1.72–2.65 Å, 1 Ti at 2.07 Å
Volume 217.0 Å³ per formula unit, formation energy -4945 kJ/mol